# Crystal structures of KCaMg6 (calculated, ±1.2 kcal/mol)

A) Amm2, 229.1 Å³ per formula unit, relative energy 0.4 kcal/mol
   K: 10 Mg at 3.31–3.58 Å, 2 Ca at 3.56 Å
   Ca: 10 Mg at 3.33–3.57 Å, 2 K at 3.56 Å
   Mg: 7 Mg at 3.12–3.49 Å, 2 Ca at 3.33–3.57 Å, 2 K at 3.45 Å
   Mg: 10 Mg at 3.37–3.49 Å, 2 Ca at 3.55 Å
   Mg: 2 K at 3.31–3.58 Å, 2 Ca at 3.34 Å, 7 Mg at 3.37–3.52 Å
   Mg: 10 Mg at 3.30–3.52 Å, 2 K at 3.56 Å
B) Amm2, 230.1 Å³ per formula unit, relative energy 0.0 kcal/mol
   K: 2 Ca at 3.41 Å, 10 Mg at 3.45–3.66 Å
   Ca: 2 K at 3.41 Å, 10 Mg at 3.43–3.68 Å
   Mg: 7 Mg at 3.16–3.31 Å, 2 Ca at 3.55–3.68 Å, 2 K at 3.57–3.66 Å
   Mg: 6 Mg at 3.10–3.43 Å, 2 Ca at 3.43 Å, 2 K at 3.52 Å
   Mg: 8 Mg at 3.31–3.41 Å, 2 Ca at 3.43 Å
   Mg: 8 Mg at 3.10–3.41 Å, 2 K at 3.45 Å

* * *

# Crystal structures of KCaN (±0.5 kcal/mol)

A) Pnma, 55.9 Å³ per formula unit, relative energy 0.0 kcal/mol
   K: 6 N at 2.81–3.53 Å
   Ca: 4 N at 2.46–2.54 Å
   N: 4 Ca at 2.46–2.54 Å, 6 K at 2.81–3.53 Å

B) R3m, 75.9 Å³ per formula unit, relative energy 7.0 kcal/mol
   K: 3 N at 2.90 Å
   Ca: 3 N at 2.36 Å
   N: 3 Ca at 2.36 Å, 3 K at 2.90 Å

* * *

# Crystal structures of KCaNdWO6 (±6 kJ/mol)

A) F-43m, 146.5 Å³ per formula unit, energy above the lowest 109.4 kJ/mol; a = 8.369 Å
   K: 12 O at 2.96 Å
   Ca: 12 O at 2.96 Å
   Nd: 6 O at 2.27 Å
   W: 6 O at 1.91 Å
   O: 1 W at 1.91 Å, 1 Nd at 2.27 Å, 2 Ca at 2.96 Å, 2 K at 2.96 Å
B) P4_2, 139.3 Å³ per formula unit, energy above the lowest 0.0 kJ/mol; a = 8.241 Å, c = 8.207 Å
   K: 10 O at 2.58–2.99 Å
   Ca: 8 O at 2.32–2.96 Å
   Nd: 6 O at 2.24–2.44 Å
   W: 6 O at 1.88–2.02 Å
   O: 1 W at 1.88–2.02 Å, 1 Nd at 2.24–2.44 Å, 1 to 2 K at 2.58–2.99 Å, 1 to 2 Ca at 2.32–2.96 Å

* * *

# Crystal structures of KCaNi2H3Se2O10 (±7 meV/atom)

A) P1, 244.8 Å³ per formula unit, relative energy 0 meV/atom
   K: 8 O at 2.69–3.47 Å
   Ca: 7 O at 2.29–2.54 Å
   Ni: 4 to 5 O at 1.79–2.11 Å
   H: 1 O at 0.97–1.01 Å
   Se: 3 to 4 O at 1.62–1.72 Å
   O: 0 to 1 Se at 1.62–1.72 Å, 0 to 1 Ca at 2.29–2.54 Å, 0 to 1 K at 2.69–3.47 Å, 0 to 2 Ni at 1.79–2.11 Å, 0 to 2 H at 0.97–1.01 Å
B) P1, 257.9 Å³ per formula unit, relative energy 30 meV/atom
   K: 7 O at 2.73–3.23 Å
   Ca: 6 O at 2.20–2.47 Å
   Ni: 5 O at 1.92–2.16 Å
   H: 1 O at 0.96–1.06 Å
   Se: 3 to 4 O at 1.63–1.74 Å
   O: 0 to 1 Se at 1.63–1.74 Å, 0 to 1 Ca at 2.20–2.47 Å, 0 to 2 K at 2.73–3.23 Å, 0 to 2 Ni at 1.92–2.16 Å, 0 to 2 H at 0.96–1.06 Å
C) P1, 256.8 Å³ per formula unit, relative energy 85 meV/atom
   K: 8 O at 2.57–3.36 Å
   Ca: 4 O at 2.15–2.64 Å
   Ni: 5 O at 1.87–2.14 Å
   H: 1 O at 0.97–1.03 Å
   Se: 3 to 4 O at 1.59–1.76 Å
   O: 0 to 1 Se at 1.59–1.76 Å, 0 to 2 K at 2.57–3.36 Å, 0 to 1 Ca at 2.15–2.64 Å, 0 to 2 Ni at 1.87–2.14 Å, 0 to 2 H at 0.97–1.03 Å
D) P1, 229.3 Å³ per formula unit, relative energy 7 meV/atom
   K: 11 O at 2.69–3.47 Å
   Ca: 7 O at 2.30–2.60 Å
   Ni: 4 to 5 O at 1.89–2.25 Å
   H: 1 O at 0.97–0.98 Å
   Se: 3 to 4 O at 1.63–1.79 Å
   O: 0 to 1 Se at 1.63–1.79 Å, 0 to 1 Ca at 2.30–2.60 Å, 0 to 2 K at 2.69–3.47 Å, 0 to 2 Ni at 1.89–2.25 Å, 0 to 2 H at 0.97–0.98 Å

* * *

# Crystal structures of KCaTbBiO6 (±1.5 kcal/mol)

a) P4_2, 138.8 Å³ per formula unit, relative energy 0.0 kcal/mol; a = 8.261 Å, c = 8.139 Å
   K: 12 O at 2.63–3.49 Å
   Ca: 8 O at 2.38–2.88 Å
   Tb: 6 O at 2.11–2.18 Å
   Bi: 6 O at 2.06–2.11 Å
   O: 1 Bi at 2.06–2.11 Å, 1 Tb at 2.11–2.18 Å, 1 to 2 Ca at 2.38–2.88 Å, 2 K at 2.63–3.49 Å
b) F-43m, 144.2 Å³ per formula unit, relative energy 22.1 kcal/mol; a = 8.324 Å
   K: 12 O at 2.94 Å
   Ca: 12 O at 2.94 Å
   Tb: 6 O at 2.11 Å
   Bi: 6 O at 2.05 Å
   O: 1 Bi at 2.05 Å, 1 Tb at 2.11 Å, 2 K at 2.94 Å, 2 Ca at 2.94 Å

* * *

# Crystal structures of KCeEuWO6 (±6 kJ/mol)

a) F-43m, 150.1 Å³ per formula unit, relative energy 48.5 kJ/mol; a = 8.437 Å
   K: 12 O at 2.99 Å
   Ce: 6 O at 2.30 Å
   Eu: 12 O at 2.99 Å
   W: 6 O at 1.92 Å
   O: 1 W at 1.92 Å, 1 Ce at 2.30 Å, 2 Eu at 2.99 Å, 2 K at 2.99 Å

b) P4_2, 146.6 Å³ per formula unit, relative energy 0.0 kJ/mol; a = 8.400 Å, c = 8.309 Å
   K: 12 O at 2.69–3.27 Å
   Ce: 6 O at 2.27–2.43 Å
   Eu: 8 O at 2.46–2.78 Å
   W: 6 O at 1.89–1.97 Å
   O: 1 W at 1.89–1.97 Å, 1 Ce at 2.27–2.43 Å, 1 to 2 Eu at 2.46–2.78 Å, 2 K at 2.69–3.27 Å